## Relaxed crystal structures (computed, from a machine-learned potential, ±0.03 eV/atom)

### CaHoSb2O6
Space group P1 (No. 1), 20 atoms in the conventional cell
Cell: a = 5.715 Å, b = 6.298 Å, c = 8.037 Å, α = 89.02 °, β = 89.70 °, γ = 86.21 °
Ca ×1 at 0.5346 0.2731 0.9457
Ca ×1 at 0.9729 0.7543 0.5078
Ho ×1 at 0.9795 0.6853 0.9628
Ho ×1 at 0.5172 0.3188 0.4506
Sb ×1 at 0.0255 0.2134 0.7054
Sb ×1 at 0.0178 0.2084 0.2470
Sb ×1 at 0.4994 0.8256 0.2090
Sb ×1 at 0.4724 0.7711 0.7334
O ×1 at 0.1510 0.1111 0.4728
O ×1 at 0.0672 0.9144 0.7688
O ×1 at 0.1513 0.9193 0.1656
O ×1 at 0.3505 0.6000 0.9179
O ×1 at 0.3285 0.3069 0.2067
O ×1 at 0.3354 0.5972 0.5554
O ×1 at 0.6470 0.9111 0.0072
O ×1 at 0.7280 0.0269 0.3248
O ×1 at 0.6957 0.1868 0.6764
O ×1 at 0.7808 0.5970 0.7405
O ×1 at 0.8557 0.4487 0.3643
O ×1 at 0.8990 0.3306 0.0377
Volume 144.3 Å³ per formula unit, formation energy −2.442 eV/atom

### CaHoSn2O6
Space group P1 (No. 1), 20 atoms in the conventional cell
Cell: a = 5.609 Å, b = 5.790 Å, c = 7.902 Å, α = 89.26 °, β = 87.25 °, γ = 89.41 °
Ca ×1 at 0.4963 0.2059 0.9937
Ca ×1 at 0.9942 0.7911 0.5067
Ho ×1 at 0.0503 0.6857 0.9956
Ho ×1 at 0.5049 0.3216 0.5132
Sn ×1 at 0.9792 0.2345 0.7445
Sn ×1 at 0.9999 0.2455 0.2485
Sn ×1 at 0.5209 0.7635 0.2551
Sn ×1 at 0.5067 0.7546 0.7693
O ×1 at 0.1224 0.2020 0.4853
O ×1 at 0.0896 0.9129 0.7766
O ×1 at 0.2161 0.9601 0.1730
O ×1 at 0.2816 0.3943 0.7824
O ×1 at 0.3004 0.4727 0.1819
O ×1 at 0.3976 0.7051 0.4946
O ×1 at 0.6986 0.8371 0.0401
O ×1 at 0.7015 0.0595 0.3351
O ×1 at 0.6612 0.0797 0.6984
O ×1 at 0.7886 0.5247 0.6810
O ×1 at 0.7972 0.5341 0.3190
O ×1 at 0.8936 0.3153 0.0062
Volume 128.1 Å³ per formula unit, formation energy −2.625 eV/atom

### Ca2HoTaO6
Space group P2_1/c (No. 14), 20 atoms in the conventional cell
Cell: a = 5.572 Å, b = 5.797 Å, c = 9.761 Å, β = 124.74 °
Ca ×4 at 0.2386 0.5535 0.2532
Ho ×2 at 0.5000 0.0000 0.5000
Ta ×2 at 0.0000 0.0000 0.0000
O ×4 at 0.6544 0.0479 0.7662
O ×4 at 0.1143 0.7850 0.4349
O ×4 at 0.2351 0.3155 0.4460
Volume 129.6 Å³ per formula unit, formation energy −3.518 eV/atom

* * *

## Relaxed crystal structures (±0.05 eV per atom)

CaHoTi2O6
Space group Pmn2_1 (No. 31), 20 atoms in the conventional cell
Cell: a = 7.607 Å, b = 5.511 Å, c = 5.322 Å
Ca ×2 at 0.0000 0.1969 0.4888; neighbours 9 O at 2.31–3.09 Å
Ho ×2 at 0.0000 0.6851 0.0151; neighbours 9 O at 2.24–3.18 Å
Ti ×4 at 0.2498 0.2465 0.0005; neighbours 6 O at 1.96–2.00 Å
O ×2 at 0.5000 0.2221 0.1044; neighbours 2 Ti at 1.99 Å, 2 Ho at 2.24–3.18 Å, 1 Ca at 2.39 Å
O ×4 at 0.1975 0.9465 0.1924; neighbours 2 Ti at 1.98 Å, 1 Ho at 2.29 Å, 2 Ca at 2.58–2.66 Å
O ×4 at 0.2032 0.4586 0.2957; neighbours 2 Ti at 1.99 Å, 1 Ca at 2.35 Å, 2 Ho at 2.49–2.66 Å
O ×2 at 0.5000 0.7205 0.4144; neighbours 2 Ti at 1.96 Å, 1 Ho at 2.30 Å, 2 Ca at 2.31–3.09 Å
Volume 111.6 Å³ per formula unit, formation energy -35.10 eV per formula unit

---

CaHoPd2
Space group Fm-3m (No. 225), 16 atoms in the conventional cell
Cell: a = 6.929 Å
Ca ×4 at 0.5000 0.0000 0.5000; neighbours 8 Pd at 3.00 Å, 6 Ho at 3.46 Å
Ho ×4 at 0.5000 0.0000 0.0000; neighbours 8 Pd at 3.00 Å, 6 Ca at 3.46 Å
Pd ×8 at 0.7500 0.2500 0.7500; neighbours 4 Ho at 3.00 Å, 4 Ca at 3.00 Å, 6 Pd at 3.46 Å
Volume 83.1 Å³ per formula unit, formation energy -3.05 eV per formula unit
Same arrangement of atoms: Hf2TcOs, ZrRu2Ga, Er2RuAu, LiPd2Ga

---

CaI2
Space group P-3m1 (No. 164), 3 atoms in the conventional cell
Cell: a = 4.467 Å, c = 6.919 Å
Ca ×1 at 0.0000 0.0000 0.5000; neighbours 6 I at 3.12 Å
I ×2 at 0.3333 0.6667 0.7542; neighbours 3 Ca at 3.12 Å
Volume 119.6 Å³ per formula unit, formation energy -5.57 eV per formula unit
Same arrangement of atoms: CoI2, FeO2, MnBr2, SnSe2